# MgY2TiO6 polymorphs (computed, machine-learned potential, ±7 meV/atom)

1) Fm-3m, 110.1 Å³ per formula unit, energy above the lowest 310 meV/atom
   Y: 12 O at 2.69 Å
   Mg: 6 O at 1.92 Å
   Ti: 6 O at 1.89 Å
   O: 1 Ti at 1.89 Å, 1 Mg at 1.92 Å, 4 Y at 2.69 Å
2) P2_1/c, 111.3 Å³ per formula unit, energy above the lowest 0 meV/atom
   Y: 9 O at 2.22–3.19 Å
   Mg: 6 O at 2.05–2.07 Å
   Ti: 6 O at 1.94–1.97 Å
   O: 1 Ti at 1.95 Å, 1 Mg at 2.05 Å, 3 Y at 2.22–3.19 Å
   O: 1 Ti at 1.97 Å, 1 Mg at 2.06 Å, 3 Y at 2.27–2.71 Å
   O: 1 Ti at 1.94 Å, 1 Mg at 2.07 Å, 3 Y at 2.27–2.65 Å